Relaxed crystal structures (computed, from a machine-learned potential, ±3 kJ/mol per atom)

Ho2O3
Space group C2/m (No. 12), 30 atoms in the conventional cell
Cell: a = 13.833 Å, b = 3.466 Å, c = 8.556 Å, β = 100.12 °
Ho ×4 at 0.5327 0.5000 0.3138; neighbours 7 O at 2.17–3.14 Å
Ho ×4 at 0.6903 0.0000 0.6373; neighbours 7 O at 2.22–2.69 Å
Ho ×4 at 0.8647 0.5000 0.0125; neighbours 7 O at 2.22–2.53 Å
O ×4 at 0.6746 0.5000 0.4699; neighbours 4 Ho at 2.17–2.23 Å
O ×2 at 0.0000 0.5000 0.5000; neighbours 6 Ho at 2.45–2.69 Å
O ×4 at 0.8721 0.0000 0.2176; neighbours 5 Ho at 2.23–2.46 Å
O ×4 at 0.7069 0.5000 0.1234; neighbours 5 Ho at 2.22–3.14 Å
O ×4 at 0.5288 0.0000 0.1568; neighbours 4 Ho at 2.19–2.39 Å
Volume 67.3 Å³ per formula unit, formation energy -1874 kJ/mol

---

HoO
Space group P6_3/mmc (No. 194), 4 atoms in the conventional cell
Cell: a = 3.933 Å, c = 4.770 Å
Ho ×2 at 0.3333 0.6667 0.7500; neighbours 5 O at 2.27–2.38 Å
O ×2 at 0.3333 0.6667 0.2500; neighbours 5 Ho at 2.27–2.38 Å
Volume 32.0 Å³ per formula unit, formation energy -581 kJ/mol